Crystal structures (computed, from a machine-learned potential, ±0.05 eV/atom)

### AlPb3
Space group I4/mmm (No. 139), 8 atoms in the conventional cell
Cell: a = 4.799 Å, c = 9.505 Å
Al ×2 at 0.5000 0.5000 0.5000
Pb ×4 at 0.5000 0.0000 0.7500; neighbours 8 Pb at 3.38–3.39 Å
Pb ×2 at 0.5000 0.5000 0.0000; neighbours 8 Pb at 3.38 Å
Volume 109.4 Å³ per formula unit, formation energy 0.175 eV/atom

### Ba2MgCuTeO6
Space group Immm (No. 71), 22 atoms in the conventional cell
Cell: a = 5.721 Å, b = 5.754 Å, c = 10.640 Å
Ba ×4 at 0.5000 0.0000 0.3156; neighbours 8 O at 2.86–3.14 Å
Mg ×2 at 0.0000 0.5000 0.5000; neighbours 4 O at 1.98 Å
Cu ×2 at 0.0000 0.0000 0.0000; neighbours 4 O at 1.99 Å
Te ×2 at 0.5000 0.5000 0.0000; neighbours 6 O at 2.07–2.09 Å
O ×8 at 0.2489 0.2603 0.5000; neighbours 1 Mg at 1.98 Å, 1 Cu at 1.99 Å, 1 Te at 2.07 Å, 2 Ba at 2.86 Å
O ×4 at 0.0000 0.0000 0.3034; neighbours 1 Te at 2.09 Å, 4 Ba at 2.86–3.14 Å
Volume 175.2 Å³ per formula unit, formation energy -1.911 eV/atom

### Ce
Space group P6_3/mmc (No. 194), 4 atoms in the conventional cell
Cell: a = 3.549 Å, c = 11.608 Å
Ce ×2 at 0.0000 0.0000 0.0000; neighbours 18 Ce at 3.55–5.02 Å
Ce ×2 at 0.3333 0.6667 0.2500; neighbours 18 Ce at 3.55–5.02 Å
Volume 31.7 Å³ per formula unit, formation energy 0.003 eV/atom